Crystal structures (computed, machine-learned potential, ±3 kJ/mol per atom)

### NaAl4PS5O24
Space group P1 (No. 1), 105 atoms in the conventional cell
Cell: a = 8.019 Å, b = 8.022 Å, c = 21.446 Å, α = 89.89 °, β = 89.89 °, γ = 60.17 °
Na: neighbours 6 to 7 O at 2.29–3.02 Å
Al: neighbours 6 O at 1.76–1.95 Å
P: neighbours 4 O at 1.51–1.54 Å
S: neighbours 4 O at 1.44–1.49 Å
O: neighbours 0 to 1 S at 1.44–1.49 Å, 1 Al at 1.76–1.95 Å, 0 to 1 P at 1.51–1.54 Å, 0 to 1 Na at 2.29–3.02 Å
Volume 398.9 Å³ per formula unit, formation energy −7732 kJ/mol

### Na3Al4P3S3O24
Space group P1 (No. 1), 111 atoms in the conventional cell
Cell: a = 8.286 Å, b = 8.288 Å, c = 21.187 Å, α = 89.98 °, β = 89.86 °, γ = 60.06 °
Na: neighbours 6 to 8 O at 2.22–3.01 Å
Al: neighbours 6 O at 1.76–2.09 Å
P: neighbours 4 O at 1.51–1.54 Å
S: neighbours 4 O at 1.45–1.48 Å
O: neighbours 0 to 1 P at 1.51–1.54 Å, 1 Al at 1.76–2.09 Å, 0 to 2 Na at 2.22–3.01 Å, 0 to 1 S at 1.45–1.48 Å
Volume 420.3 Å³ per formula unit, formation energy −9052 kJ/mol

### Na2Al2P2SO12
Space group Cc (No. 9), 76 atoms in the conventional cell
Cell: a = 14.456 Å, b = 8.356 Å, c = 8.534 Å, β = 124.34 °
Na ×4 at 0.1830 0.0642 0.7542; neighbours 8 O at 2.27–2.79 Å
Na ×4 at 0.2671 0.2677 0.5038; neighbours 6 O at 2.30–2.66 Å
Al ×4 at 0.1019 0.2456 0.0610; neighbours 6 O at 1.81–1.96 Å
Al ×4 at 0.3942 0.2509 0.9388; neighbours 6 O at 1.83–2.00 Å
P ×4 at 0.4976 0.4614 0.7523; neighbours 4 O at 1.51–1.54 Å
P ×4 at 0.3543 0.8957 0.7423; neighbours 4 O at 1.51–1.54 Å
S ×4 at 0.1438 0.4014 0.7543; neighbours 4 O at 1.45–1.48 Å
O ×4 at 0.1556 0.3699 0.9326; neighbours 1 S at 1.46 Å, 1 Al at 1.96 Å
O ×4 at 0.0815 0.0611 0.9283; neighbours 1 P at 1.54 Å, 1 Al at 1.84 Å, 2 Na at 2.53–2.61 Å
O ×4 at 0.9627 0.3279 0.9080; neighbours 1 P at 1.51 Å, 1 Al at 1.81 Å
O ×4 at 0.3413 0.1324 0.0540; neighbours 1 P at 1.53 Å, 1 Al at 1.84 Å, 1 Na at 2.35 Å
O ×4 at 0.4244 0.4308 0.0829; neighbours 1 P at 1.51 Å, 1 Al at 1.83 Å
O ×4 at 0.5425 0.1706 0.0930; neighbours 1 S at 1.46 Å, 1 Al at 1.90 Å, 1 Na at 2.79 Å
O ×4 at 0.2556 0.1815 0.2368; neighbours 1 P at 1.54 Å, 1 Al at 1.93 Å, 2 Na at 2.30–2.35 Å
O ×4 at 0.0737 0.1444 0.2237; neighbours 1 P at 1.53 Å, 1 Al at 1.86 Å, 2 Na at 2.27–2.66 Å
O ×4 at 0.1468 0.4261 0.2349; neighbours 1 S at 1.45 Å, 1 Al at 1.95 Å, 1 Na at 2.35 Å
O ×4 at 0.2364 0.3259 0.7550; neighbours 1 S at 1.48 Å, 1 Al at 2.00 Å, 2 Na at 2.32–2.47 Å
O ×4 at 0.4234 0.3580 0.7830; neighbours 1 P at 1.51 Å, 1 Al at 1.84 Å, 1 Na at 2.30 Å
O ×4 at 0.3467 0.0779 0.7612; neighbours 1 P at 1.54 Å, 1 Al at 1.92 Å, 2 Na at 2.34–2.41 Å
Volume 212.8 Å³ per formula unit, formation energy −4836 kJ/mol

* * *

### NaScAlPS2O12
Space group P1 (No. 1), 108 atoms in the conventional cell
Cell: a = 8.311 Å, b = 8.326 Å, c = 22.116 Å, α = 90.23 °, β = 90.17 °, γ = 119.92 °
Na: neighbours 6 to 7 O at 2.27–3.05 Å
Sc: neighbours 6 O at 1.95–2.18 Å
Al: neighbours 6 O at 1.78–2.00 Å
P: neighbours 4 O at 1.51–1.54 Å
S: neighbours 4 O at 1.45–1.47 Å
O: neighbours 0 to 1 P at 1.51–1.54 Å, 0 to 1 Al at 1.78–2.00 Å, 0 to 1 S at 1.45–1.47 Å, 0 to 1 Sc at 1.95–2.18 Å, 0 to 1 Na at 2.27–3.05 Å
Volume 221.1 Å³ per formula unit, formation energy -4368 kJ/mol

### Na2ScAlP2SO12
Space group P1 (No. 1), 114 atoms in the conventional cell
Cell: a = 8.556 Å, b = 8.572 Å, c = 21.604 Å, α = 89.97 °, β = 89.96 °, γ = 60.16 °
Na: neighbours 6 to 9 O at 2.26–3.04 Å
Sc: neighbours 6 O at 1.98–2.20 Å
Al: neighbours 6 O at 1.80–2.10 Å
P: neighbours 4 O at 1.51–1.55 Å
S: neighbours 4 O at 1.45–1.48 Å
O: neighbours 0 to 1 S at 1.45–1.48 Å, 0 to 1 Al at 1.80–2.10 Å, 0 to 1 P at 1.51–1.55 Å, 0 to 2 Na at 2.26–3.04 Å, 0 to 1 Sc at 1.98–2.20 Å
Volume 229.0 Å³ per formula unit, formation energy -4986 kJ/mol